Relaxed crystal structure (calculated, ±0.03 eV/atom)

### Sr2MgLa2RuO8
Space group P4/mmm (No. 123), 14 atoms in the conventional cell
Cell: a = 3.845 Å, c = 12.624 Å
Sr ×2; neighbours 9 O at 2.33–2.73 Å
La ×2; neighbours 9 O at 2.50–2.75 Å
Mg ×1; neighbours 6 O at 1.92–2.15 Å
Ru ×1; neighbours 6 O at 1.92–2.08 Å
O ×2; neighbours 1 Ru at 2.08 Å, 1 La at 2.50 Å, 4 Sr at 2.73 Å
O ×2; neighbours 1 Mg at 2.15 Å, 1 Sr at 2.33 Å, 4 La at 2.75 Å
O ×2; neighbours 2 Ru at 1.92 Å, 4 Sr at 2.65 Å
O ×2; neighbours 2 Mg at 1.92 Å, 4 La at 2.59 Å
Volume 186.6 Å³ per formula unit, formation energy -2.902 eV/atom
Same arrangement of atoms: Sr2CuPr2MnO8